Relaxed crystal structure (computed, ±0.03 eV/atom)

### MgSO9
Space group P1 (No. 1), 11 atoms in the conventional cell
Cell: a = 4.030 Å, b = 6.480 Å, c = 7.354 Å, α = 64.44 °, β = 79.42 °, γ = 73.81 °
Mg ×1 at 0.5961 0.8621 0.0661; neighbours 5 O at 1.92–2.52 Å
S ×1 at 0.0401 0.1659 0.2185; neighbours 3 O at 1.48–1.66 Å
O ×1 at 0.4445 0.6429 0.6923; neighbours 1 O at 1.21 Å
O ×1 at 0.6836 0.5330 0.1296; neighbours 1 O at 1.49 Å, 1 Mg at 1.92 Å
O ×1 at 0.0641 0.4303 0.1383; neighbours 1 O at 1.49 Å, 1 S at 1.58 Å
O ×1 at 0.6066 0.1116 0.6913; neighbours 1 O at 1.20 Å, 1 Mg at 2.52 Å
O ×1 at 0.4011 0.0301 0.2500; neighbours 1 S at 1.48 Å, 1 Mg at 2.01 Å
O ×1 at 0.3628 0.2225 0.5901; neighbours 1 O at 1.20 Å
O ×1 at 0.0733 0.9263 0.0279; neighbours 1 O at 1.48 Å, 2 Mg at 2.02–2.08 Å
O ×1 at 0.9909 0.1774 0.9946; neighbours 1 O at 1.48 Å, 1 S at 1.66 Å
O ×1 at 0.7370 0.6212 0.6162; neighbours 1 O at 1.21 Å
Volume 166.0 Å³ per formula unit, formation energy -0.637 eV/atom